## Relaxed crystal structures (computed, machine-learned potential, ±0.05 eV/atom)

Na10Zn6Sn2Si3S9O48
Space group P1 (No. 1), 234 atoms in the conventional cell
Cell: a = 8.862 Å, b = 15.056 Å, c = 21.785 Å, α = 90.97 °, β = 90.32 °, γ = 90.15 °
Na: neighbours 5 to 9 O at 2.21–3.05 Å
Zn: neighbours 4 to 6 O at 1.83–2.34 Å
Si: neighbours 4 O at 1.58–1.69 Å
Sn: neighbours 6 O at 1.89–2.22 Å
S: neighbours 4 O at 1.44–1.53 Å
O: neighbours 0 to 1 Si at 1.58–1.69 Å, 0 to 1 Zn at 1.83–2.34 Å, 0 to 4 Na at 2.21–3.05 Å, 0 to 1 S at 1.44–1.53 Å, 0 to 1 Sn at 1.89–2.22 Å
Volume 968.8 Å³ per formula unit, formation energy -1.988 eV/atom

---

ErMoClO4
Space group C2/m (No. 12), 28 atoms in the conventional cell
Cell: a = 10.120 Å, b = 7.190 Å, c = 6.778 Å, β = 107.08 °
Er ×4 at 0.7207 0.5000 0.1100
Mo ×4 at 0.1375 0.5000 0.2689
Cl ×4 at 0.5096 0.5000 0.7631
O ×8 at 0.2000 0.6903 0.1522
O ×4 at 0.0429 0.5000 0.7982
O ×4 at 0.7946 0.5000 0.4643
Volume 117.9 Å³ per formula unit, formation energy -2.672 eV/atom

---

Mg5Ce
Space group P-6m2 (No. 187), 6 atoms in the conventional cell
Cell: a = 3.207 Å, c = 16.133 Å
Ce ×1 at 0.3333 0.6667 0.0000
Mg ×2 at 0.6667 0.3333 0.8195
Mg ×2 at 0.3333 0.6667 0.6593
Mg ×1 at 0.6667 0.3333 0.5000
Volume 143.7 Å³ per formula unit, formation energy -0.033 eV/atom
Same arrangement of atoms: Mg5Er

---

Ce6Th4O19
Space group Cm (No. 8), 58 atoms in the conventional cell
Cell: a = 6.766 Å, b = 19.408 Å, c = 6.756 Å, β = 109.44 °
Ce ×2 at 0.5277 0.5000 0.0021
Ce ×2 at 0.9981 0.5000 0.4731
Ce ×4 at 0.9977 0.0967 0.5016
Ce ×4 at 0.4947 0.1065 0.0054
Th ×4 at 0.4939 0.3033 0.0011
Th ×4 at 0.4994 0.1992 0.5050
O ×4 at 0.1359 0.0998 0.8851
O ×4 at 0.6183 0.2017 0.8817
O ×4 at 0.6143 0.1000 0.3641
O ×4 at 0.4115 0.0894 0.6535
O ×4 at 0.1241 0.1958 0.3768
O ×4 at 0.8679 0.2003 0.6288
O ×4 at 0.8465 0.0888 0.0891
O ×4 at 0.3741 0.2014 0.1286
O ×2 at 0.6433 0.5000 0.3571
O ×2 at 0.8496 0.0000 0.6507
O ×2 at 0.3997 0.0000 0.1002
Volume 418.3 Å³ per formula unit, formation energy -3.982 eV/atom